## Relaxed crystal structure (calculated, from a machine-learned potential, ±0.03 eV per atom)

Na6Ca4Si3Ge4S9O48
Space group P1 (No. 1), 222 atoms in the conventional cell
Cell: a = 8.505 Å, b = 14.683 Å, c = 22.244 Å, α = 89.32 °, β = 89.97 °, γ = 89.91 °
Na: neighbours 5 to 8 O at 2.18–3.05 Å
Ca: neighbours 6 to 9 O at 2.13–3.07 Å
Si: neighbours 4 O at 1.56–1.68 Å
Ge: neighbours 4 to 6 O at 1.70–2.12 Å
S: neighbours 4 O at 1.42–1.58 Å
O: neighbours 0 to 1 S at 1.42–1.58 Å, 0 to 2 Ca at 2.13–3.07 Å, 0 to 2 Na at 2.18–3.05 Å, 0 to 1 Ge at 1.70–2.12 Å, 0 to 1 Si at 1.56–1.68 Å
Volume 925.9 Å³ per formula unit, formation energy −158.55 eV per formula unit